Crystal structure (calculated, ±0.7 kcal/mol per atom)

### TaSe2
Space group P-1 (No. 2), 15 atoms in the conventional cell
Cell: a = 6.003 Å, b = 7.123 Å, c = 8.624 Å, α = 109.19 °, β = 110.02 °, γ = 90.43 °
Ta ×1 at 0.0000 0.0000 0.0000
Ta ×2 at 0.1825 0.3699 0.3700
Ta ×2 at 0.5897 0.1847 0.1846
Se ×2 at 0.3225 0.0306 0.3059
Se ×2 at 0.1293 0.6406 0.9156
Se ×2 at 0.7245 0.8361 0.1108
Se ×2 at 0.9113 0.2535 0.5013
Se ×2 at 0.5097 0.4513 0.6964
Volume 64.9 Å³ per formula unit, formation energy -64 kcal/mol